## Crystal structure (computed, from a machine-learned potential, ±0.6 kJ/mol per atom)

In
Space group I-43m (No. 217), 58 atoms in the conventional cell
Cell: a = 11.427 Å
In ×2 at 0.5000 0.5000 0.5000
In ×8 at 0.3297 0.3297 0.3297
In ×24 at 0.2867 0.0936 0.0936
In ×24 at 0.5492 0.1404 0.1404
Volume 25.7 Å³ per formula unit, formation energy 1 kJ/mol
Same arrangement of atoms: Tl

---

## Crystal structure (±0.05 eV per atom)

### Fe2CuGe2
Space group Pmma (No. 51), 10 atoms in the conventional cell
Cell: a = 4.933 Å, b = 3.948 Å, c = 6.747 Å
Fe ×2 at 0.7500 0.5000 0.6545; neighbours 5 Ge at 2.36–2.48 Å, 4 Cu at 2.55 Å, 4 Fe at 2.64–3.23 Å
Fe ×2 at 0.0000 0.5000 0.0000; neighbours 6 Ge at 2.40–2.49 Å, 4 Fe at 2.47–2.64 Å
Cu ×2 at 0.5000 0.0000 0.5000; neighbours 2 Cu at 2.47 Å, 4 Fe at 2.55 Å, 6 Ge at 2.67–2.79 Å
Ge ×2 at 0.7500 0.0000 0.8703; neighbours 6 Fe at 2.45–2.49 Å, 2 Cu at 2.79 Å
Ge ×2 at 0.2500 0.5000 0.6945; neighbours 5 Fe at 2.36–2.48 Å, 4 Cu at 2.67 Å
Volume 65.7 Å³ per formula unit, formation energy -0.30 eV per formula unit